Relaxed crystal structures (calculated, ±0.03 eV per atom)

### Fe7O3F13
Space group P1 (No. 1), 23 atoms in the conventional cell
Cell: a = 5.521 Å, b = 5.562 Å, c = 9.873 Å, α = 85.97 °, β = 88.10 °, γ = 69.25 °
Fe ×1 at 0.5338 0.0168 0.7453
Fe ×1 at 0.4447 0.4765 0.9886
Fe ×1 at 0.2737 0.7057 0.2442
Fe ×1 at 0.7726 0.2400 0.2507
Fe ×1 at 0.8728 0.3987 0.6934
Fe ×1 at 0.0132 0.9529 0.5231
Fe ×1 at 0.7976 0.7373 0.0262
O ×1 at 0.6222 0.5762 0.1544
O ×1 at 0.7299 0.1442 0.6267
O ×1 at 0.1253 0.6113 0.0965
F ×1 at 0.4370 0.8474 0.9231
F ×1 at 0.8158 0.4292 0.9034
F ×1 at 0.8775 0.8773 0.3479
F ×1 at 0.4251 0.3500 0.3268
F ×1 at 0.0526 0.6267 0.6072
F ×1 at 0.8564 0.8968 0.8571
F ×1 at 0.3307 0.8220 0.4152
F ×1 at 0.3584 0.3294 0.8333
F ×1 at 0.1174 0.0713 0.1765
F ×1 at 0.5651 0.7003 0.6751
F ×1 at 0.9293 0.2924 0.4083
F ×1 at 0.2013 0.1061 0.6471
F ×1 at 0.6486 0.0942 0.0956
Volume 282.8 Å³ per formula unit, formation energy −51.81 eV per formula unit

### SiC4N4S4
Space group I4_1/a (No. 88), 208 atoms in the conventional cell, origin choice 2
Cell: a = 14.821 Å, c = 18.411 Å
Si ×16 at 0.9489 0.4089 0.8090
C ×16 at 0.8058 0.4783 0.7203
C ×16 at 0.4865 0.6288 0.8545
C ×16 at 0.9093 0.1684 0.7228
C ×16 at 0.5187 0.5476 0.5981
S ×16 at 0.9438 0.8763 0.9525
S ×16 at 0.7355 0.9749 0.5761
S ×16 at 0.9317 0.9063 0.6917
S ×16 at 0.4635 0.9176 0.0729
N ×16 at 0.5946 0.6742 0.3605
N ×16 at 0.4682 0.1347 0.7422
N ×16 at 0.7985 0.6183 0.5051
N ×16 at 0.0093 0.0099 0.8625
Volume 252.8 Å³ per formula unit, formation energy 0.68 eV per formula unit

### AgBaO2
Space group Cmcm (No. 63), 16 atoms in the conventional cell
Cell: a = 3.793 Å, b = 17.345 Å, c = 4.313 Å
Ba ×4 at 0.5000 0.6684 0.7500
Ag ×4 at 0.5000 0.9378 0.7500
O ×4 at 0.5000 0.8181 0.7500
O ×4 at 0.0000 0.5586 0.7500
Volume 70.9 Å³ per formula unit, formation energy −6.22 eV per formula unit

### Li7Co3Mn2O12
Space group P-1 (No. 2), 24 atoms in the conventional cell
Cell: a = 4.868 Å, b = 4.954 Å, c = 8.425 Å, α = 73.45 °, β = 89.96 °, γ = 80.21 °
Li ×2 at 0.7314 0.9951 0.9194
Li ×2 at 0.2637 0.9922 0.7541
Li ×2 at 0.7449 0.9991 0.5832
Li ×1 at 0.5000 0.5000 0.0000
Mn ×2 at 0.9997 0.4983 0.8349
Co ×2 at 0.5003 0.4988 0.6672
Co ×1 at 0.0000 0.5000 0.5000
O ×2 at 0.8955 0.2720 0.0389
O ×2 at 0.3596 0.2707 0.8620
O ×2 at 0.8698 0.2805 0.7028
O ×2 at 0.8696 0.2807 0.3701
O ×2 at 0.3592 0.2741 0.2144
O ×2 at 0.3689 0.2833 0.5357
Volume 191.7 Å³ per formula unit, formation energy −47.44 eV per formula unit